NiAlO3 polymorphs (computed, machine-learned potential, ±7 meV/atom)

a) Cm, 51.5 Å³ per formula unit, energy above the lowest 0 meV/atom; a = 8.895 Å, b = 3.895 Å, c = 2.971 Å, β = 90.1 °
   Al (0.377, 0.500, 0.104): 5 O at 1.74–1.96 Å
   Ni (0.548, 0.000, 0.590): 6 O at 1.87–2.03 Å
   O (0.487, 0.500, 0.605): 2 Al at 1.78 Å, 2 Ni at 2.02 Å
   O (0.682, 0.000, 0.079): 1 Al at 1.74 Å, 2 Ni at 1.87–1.93 Å
   O (0.406, 0.000, 0.123): 2 Ni at 1.88–2.03 Å, 2 Al at 1.96 Å

b) Pm, 59.0 Å³ per formula unit, energy above the lowest 18 meV/atom; a = 4.718 Å, b = 2.882 Å, c = 4.770 Å, β = 114.4 °
   Al (0.949, 0.000, 0.035): 4 O at 1.72–1.80 Å
   Ni (0.330, 0.500, 0.704): 5 O at 1.87–2.00 Å
   O (0.544, 0.000, 0.962): 1 Al at 1.80 Å, 2 Ni at 1.89 Å
   O (0.001, 0.500, 0.864): 2 Al at 1.72 Å, 1 Ni at 2.00 Å
   O (0.175, 0.000, 0.434): 1 Al at 1.75 Å, 2 Ni at 1.87 Å

c) P6_3/mmc, 45.7 Å³ per formula unit, energy above the lowest 73 meV/atom; a = 3.089 Å, c = 11.051 Å
   Al (0.000, 0.000, 0.000): 6 O at 1.99 Å
   Ni (0.333, 0.667, 0.250): 5 O at 1.78–1.88 Å
   O (0.667, 0.333, 0.921): 1 Ni at 1.88 Å, 3 Al at 1.99 Å
   O (0.000, 0.000, 0.750): 3 Ni at 1.78 Å